## Relaxed crystal structures (calculated, from a machine-learned potential, ±5 kJ/mol per atom)

CH7N3O4Se
Space group P2_1/c (No. 14), 64 atoms in the conventional cell
Cell: a = 8.376 Å, b = 4.962 Å, c = 16.318 Å, β = 116.88 °
H ×4 at 0.3916 0.3853 0.7021; neighbours 1 O at 1.00 Å
H ×4 at 0.7919 0.8834 0.6886; neighbours 1 N at 1.01 Å
H ×4 at 0.9943 0.8947 0.6833; neighbours 1 N at 1.01 Å
H ×4 at 0.5997 0.5307 0.6256; neighbours 1 N at 1.01 Å
H ×4 at 0.6429 0.3004 0.5564; neighbours 1 N at 1.01 Å
H ×4 at 0.0640 0.5670 0.6072; neighbours 1 N at 1.01 Å
H ×4 at 0.9086 0.3054 0.5524; neighbours 1 N at 1.01 Å
C ×4 at 0.8376 0.5748 0.6223; neighbours 3 N at 1.32 Å
Se ×4 at 0.3485 0.0034 0.6235; neighbours 4 O at 1.61–1.72 Å
N ×4 at 0.8886 0.7866 0.6792; neighbours 2 H at 1.01 Å, 1 C at 1.34 Å
N ×4 at 0.6812 0.4576 0.6006; neighbours 2 H at 1.01 Å, 1 C at 1.33 Å
N ×4 at 0.9464 0.4737 0.5914; neighbours 2 H at 1.01 Å, 1 C at 1.32 Å
O ×4 at 0.2900 0.9620 0.5159; neighbours 1 Se at 1.61 Å
O ×4 at 0.2082 0.8938 0.6582; neighbours 1 Se at 1.61 Å
O ×4 at 0.5513 0.8959 0.6888; neighbours 1 Se at 1.63 Å
O ×4 at 0.3555 0.3487 0.6355; neighbours 1 H at 1.00 Å, 1 Se at 1.72 Å
Volume 151.2 Å³ per formula unit, formation energy -861 kJ/mol

---

CH7N3O4Se
Space group P2_1/c (No. 14), 64 atoms in the conventional cell
Cell: a = 7.736 Å, b = 6.030 Å, c = 14.390 Å, β = 102.66 °
H ×4 at 0.2847 0.4797 0.2841; neighbours 1 N at 1.02 Å
H ×4 at 0.3132 0.5195 0.1282; neighbours 1 C at 1.08 Å
H ×4 at 0.3402 0.6835 0.3592; neighbours 1 N at 1.02 Å
H ×4 at 0.4491 0.8578 0.7754; neighbours 1 N at 1.02 Å
H ×4 at 0.9616 0.2455 0.6609; neighbours 1 O at 0.97 Å
H ×4 at 0.2784 0.3799 0.8208; neighbours 1 O at 0.97 Å
H ×4 at 0.1123 0.2168 0.5419; neighbours 1 N at 1.06 Å
C ×4 at 0.2928 0.5242 0.0516; neighbours 1 H at 1.08 Å, 2 N at 1.31–1.39 Å
Se ×4 at 0.8632 0.4300 0.3093; neighbours 2 O at 1.80–1.86 Å
N ×4 at 0.3257 0.6403 0.2896; neighbours 3 H at 1.02 Å
N ×4 at 0.8202 0.8845 0.4985; neighbours 1 H at 1.06 Å, 1 O at 1.27 Å, 1 C at 1.31 Å
N ×4 at 0.3792 0.6765 0.0048; neighbours 1 O at 1.23 Å, 1 C at 1.39 Å
O ×4 at 0.3059 0.1069 0.2581; neighbours 1 H at 0.97 Å, 1 Se at 1.80 Å
O ×4 at 0.9842 0.8374 0.8804; neighbours 1 H at 0.97 Å, 1 Se at 1.86 Å
O ×4 at 0.1408 0.1358 0.4116; neighbours 1 N at 1.27 Å
O ×4 at 0.5147 0.2920 0.4396; neighbours 1 N at 1.23 Å
Volume 163.7 Å³ per formula unit, formation energy -410 kJ/mol